Relaxed crystal structures (calculated, ±1.2 kcal/mol per atom)

Li2NiSiO4
Space group Pna2_1 (No. 33), 32 atoms in the conventional cell
Cell: a = 10.764 Å, b = 6.087 Å, c = 4.853 Å
Li ×4 at 0.8230 0.4826 0.7554; neighbours 4 O at 1.88–1.99 Å
Li ×4 at 0.0901 0.7684 0.7560; neighbours 4 O at 1.88–2.01 Å
Si ×4 at 0.6634 0.4833 0.2649; neighbours 4 O at 1.63–1.65 Å
Ni ×4 at 0.4211 0.7745 0.2509; neighbours 4 O at 1.93–1.99 Å
O ×4 at 0.3373 0.5203 0.1001; neighbours 1 Si at 1.63 Å, 2 Li at 1.88 Å, 1 Ni at 1.93 Å
O ×4 at 0.8075 0.4857 0.1588; neighbours 1 Si at 1.63 Å, 1 Ni at 1.96 Å, 2 Li at 1.96 Å
O ×4 at 0.0933 0.7936 0.1600; neighbours 1 Si at 1.63 Å, 1 Ni at 1.95 Å, 2 Li at 1.96 Å
O ×4 at 0.4090 0.7389 0.6570; neighbours 1 Si at 1.65 Å, 1 Ni at 1.99 Å, 2 Li at 1.99–2.01 Å
Volume 79.5 Å³ per formula unit, formation energy -447 kcal/mol

La6Mo8O33
Space group P2_1 (No. 4), 94 atoms in the conventional cell
Cell: a = 10.718 Å, b = 11.902 Å, c = 11.737 Å, β = 116.03 °
La ×2 at 0.6598 0.9999 0.1132; neighbours 9 O at 2.45–2.78 Å
La ×2 at 0.9321 0.2498 0.1249; neighbours 8 O at 2.42–2.56 Å
La ×2 at 0.2166 0.0090 0.1089; neighbours 10 O at 2.44–3.28 Å
La ×2 at 0.5546 0.5004 0.3450; neighbours 9 O at 2.45–2.69 Å
La ×2 at 0.8258 0.7556 0.3892; neighbours 8 O at 2.43–2.58 Å
La ×2 at 0.3054 0.7560 0.3635; neighbours 9 O at 2.41–3.14 Å
Mo ×2 at 0.6834 0.5126 0.1297; neighbours 5 O at 1.76–2.24 Å
Mo ×2 at 0.9358 0.7658 0.1238; neighbours 5 O at 1.74–2.74 Å
Mo ×2 at 0.1710 0.5088 0.1184; neighbours 4 O at 1.74–1.80 Å
Mo ×2 at 0.4358 0.7836 0.1251; neighbours 5 O at 1.72–2.00 Å
Mo ×2 at 0.5733 0.9961 0.3982; neighbours 4 O at 1.74–1.81 Å
Mo ×2 at 0.8034 0.2430 0.3686; neighbours 4 O at 1.74–1.83 Å
Mo ×2 at 0.0641 0.0015 0.3623; neighbours 5 O at 1.73–2.72 Å
Mo ×2 at 0.3244 0.2475 0.3779; neighbours 5 O at 1.75–2.73 Å
O ×2 at 0.7177 0.6175 0.0414; neighbours 2 Mo at 1.76–2.74 Å, 1 La at 2.52 Å
O ×2 at 0.8052 0.4044 0.1580; neighbours 1 Mo at 1.76 Å, 2 La at 2.42–3.28 Å
O ×2 at 0.7304 0.5752 0.2841; neighbours 1 Mo at 1.81 Å, 2 La at 2.46 Å
O ×2 at 0.5076 0.4863 0.1101; neighbours 1 Mo at 1.82 Å, 2 La at 2.45–2.58 Å
O ×2 at 0.9429 0.6801 0.9979; neighbours 1 Mo at 1.82 Å, 2 La at 2.50–2.60 Å
O ×2 at 0.0896 0.8508 0.1997; neighbours 2 Mo at 1.80–2.72 Å, 2 La at 2.53–2.79 Å
O ×2 at 0.9317 0.6948 0.2515; neighbours 1 Mo at 1.74 Å, 1 La at 2.46 Å
O ×2 at 0.7942 0.8560 0.0544; neighbours 1 Mo at 1.74 Å, 1 La at 2.52 Å
O ×2 at 0.8074 0.0778 0.0062; neighbours 1 Mo at 1.78 Å, 2 La at 2.51–2.58 Å
O ×2 at 0.3190 0.4300 0.2068; neighbours 1 Mo at 1.74 Å, 1 La at 2.47 Å
O ×2 at 0.1637 0.6108 0.2226; neighbours 1 Mo at 1.75 Å, 1 La at 2.41 Å
O ×2 at 0.0118 0.4295 0.0557; neighbours 1 Mo at 1.80 Å, 2 La at 2.54–2.56 Å
O ×2 at 0.5750 0.2022 0.9995; neighbours 1 Mo at 1.72 Å, 1 La at 2.71 Å
O ×2 at 0.6238 0.8256 0.2069; neighbours 1 Mo at 1.88 Å, 2 La at 2.43–2.46 Å
O ×2 at 0.4488 0.6878 0.2538; neighbours 1 Mo at 1.85 Å, 2 La at 2.52–2.53 Å
O ×2 at 0.2474 0.8091 0.0829; neighbours 1 Mo at 1.88 Å, 3 La at 2.44–3.14 Å
O ×2 at 0.6044 0.0752 0.2889; neighbours 1 Mo at 1.74 Å, 1 La at 2.55 Å
O ×2 at 0.7093 0.8999 0.4640; neighbours 2 Mo at 1.74–2.73 Å, 1 La at 2.50 Å
O ×2 at 0.5660 0.0780 0.5237; neighbours 1 Mo at 1.80 Å, 2 La at 2.56–2.58 Å
O ×2 at 0.4120 0.9222 0.3079; neighbours 1 Mo at 1.81 Å, 2 La at 2.51–2.57 Å
O ×2 at 0.8134 0.1592 0.2421; neighbours 1 Mo at 1.83 Å, 2 La at 2.49–2.53 Å
O ×2 at 0.9556 0.3240 0.4302; neighbours 1 Mo at 1.76 Å, 1 La at 2.51 Å
O ×2 at 0.7979 0.1780 0.5015; neighbours 1 Mo at 1.76 Å, 1 La at 2.48 Å
O ×2 at 0.6604 0.3326 0.3039; neighbours 1 Mo at 1.74 Å, 1 La at 2.45 Å
O ×2 at 0.0754 0.0773 0.2359; neighbours 1 Mo at 1.78 Å, 2 La at 2.55–2.67 Å
O ×2 at 0.7759 0.4272 0.5521; neighbours 1 Mo at 1.79 Å, 2 La at 2.58–2.69 Å
O ×2 at 0.9492 0.5990 0.5341; neighbours 1 Mo at 1.73 Å, 1 La at 2.48 Å
O ×2 at 0.9065 0.9232 0.3081; neighbours 1 Mo at 1.78 Å, 2 La at 2.52–2.78 Å
O ×2 at 0.3455 0.1522 0.2747; neighbours 1 Mo at 1.75 Å, 1 La at 2.50 Å
O ×2 at 0.5185 0.8330 0.5546; neighbours 1 Mo at 1.82 Å, 2 La at 2.57–2.60 Å
O ×2 at 0.6846 0.6682 0.4969; neighbours 1 Mo at 1.78 Å, 2 La at 2.58–2.63 Å
O ×2 at 0.1615 0.3100 0.2954; neighbours 1 Mo at 1.75 Å, 1 La at 2.50 Å
O ×2 at 0.4183 0.9433 0.0673; neighbours 2 Mo at 2.00–2.24 Å, 2 La at 2.49–2.54 Å
Volume 672.7 Å³ per formula unit, formation energy -2934 kcal/mol

MgPr3Ni14
Space group R3m (No. 160), 54 atoms in the conventional cell
Cell: a = 4.946 Å, c = 35.956 Å
Pr ×3 at 0.3333 0.6667 0.7177; neighbours 18 Ni at 2.86–3.27 Å, 8 Pr at 3.57–4.95 Å
Pr ×3 at 0.0000 0.0000 0.9450; neighbours 18 Ni at 2.86–3.19 Å, 1 Mg at 3.30 Å, 7 Pr at 3.81–4.95 Å
Pr ×3 at 0.3333 0.6667 0.8170; neighbours 12 Ni at 2.86–2.96 Å, 3 Mg at 3.14 Å, 7 Pr at 3.57–4.95 Å
Mg ×3 at 0.0000 0.0000 0.8532; neighbours 12 Ni at 2.79–3.08 Å, 4 Pr at 3.14–3.30 Å
Ni ×9 at 0.8342 0.6683 0.7771; neighbours 7 Ni at 2.44–2.50 Å, 4 Pr at 2.86–3.27 Å, 1 Mg at 3.08 Å
Ni ×9 at 0.5000 0.0000 0.8891; neighbours 7 Ni at 2.44–2.47 Å, 2 Mg at 2.79 Å, 3 Pr at 2.96–3.19 Å
Ni ×3 at 0.6667 0.3333 0.7220; neighbours 9 Ni at 2.45–2.86 Å, 3 Pr at 2.86 Å
Ni ×3 at 0.6667 0.3333 0.9450; neighbours 9 Ni at 2.43–2.86 Å, 3 Pr at 2.86 Å
Ni ×3 at 0.3333 0.6667 0.9444; neighbours 9 Ni at 2.45–2.86 Å, 3 Pr at 2.86 Å
Ni ×3 at 0.0000 0.0000 0.7220; neighbours 9 Ni at 2.44–2.86 Å, 3 Pr at 2.86 Å
Ni ×3 at 0.6667 0.3333 0.8340; neighbours 6 Ni at 2.44–2.50 Å, 3 Pr at 2.92 Å, 3 Mg at 2.94 Å
Ni ×9 at 0.4998 0.5002 0.9998; neighbours 8 Ni at 2.43–2.48 Å, 4 Pr at 3.09–3.16 Å
Volume 253.9 Å³ per formula unit, formation energy -125 kcal/mol

Rb2U3P6O25
Space group P2_1/c (No. 14), 144 atoms in the conventional cell
Cell: a = 6.755 Å, b = 16.109 Å, c = 19.776 Å, β = 97.32 °
Rb ×4 at 0.2606 0.0769 0.8681; neighbours 13 O at 2.96–3.62 Å
Rb ×4 at 0.1513 0.0682 0.6199; neighbours 11 O at 2.85–3.42 Å
U ×4 at 0.7063 0.1672 0.7473; neighbours 6 O at 1.78–2.33 Å
U ×4 at 0.8843 0.8850 0.9038; neighbours 7 O at 1.77–2.52 Å
U ×4 at 0.7132 0.8930 0.6011; neighbours 7 O at 1.78–2.44 Å
P ×4 at 0.1935 0.8608 0.5409; neighbours 4 O at 1.48–1.60 Å
P ×4 at 0.8395 0.1794 0.9293; neighbours 4 O at 1.48–1.60 Å
P ×4 at 0.5490 0.1761 0.5586; neighbours 4 O at 1.48–1.60 Å
P ×4 at 0.4251 0.8583 0.9717; neighbours 4 O at 1.48–1.61 Å
P ×4 at 0.5378 0.9461 0.7592; neighbours 4 O at 1.50–1.61 Å
P ×4 at 0.1183 0.8878 0.7456; neighbours 4 O at 1.51–1.61 Å
O ×4 at 0.0125 0.1655 0.9817; neighbours 1 P at 1.48 Å, 1 U at 2.42 Å, 1 Rb at 3.29 Å
O ×4 at 0.7641 0.1639 0.5345; neighbours 2 P at 1.60 Å, 1 Rb at 3.31 Å
O ×4 at 0.4006 0.1199 0.5208; neighbours 1 P at 1.48 Å, 1 U at 2.44 Å, 1 Rb at 2.87 Å
O ×4 at 0.3549 0.9143 0.5750; neighbours 1 P at 1.48 Å, 1 U at 2.43 Å, 1 Rb at 3.02 Å
O ×4 at 0.0061 0.9011 0.6754; neighbours 1 P at 1.51 Å, 1 U at 2.31 Å, 1 Rb at 3.11 Å
O ×4 at 0.3601 0.8580 0.0474; neighbours 2 P at 1.60–1.61 Å, 1 Rb at 3.06 Å
O ×4 at 0.9865 0.8928 0.5328; neighbours 1 P at 1.48 Å, 1 U at 2.42 Å, 2 Rb at 3.11–3.42 Å
O ×4 at 0.2980 0.9543 0.7498; neighbours 2 P at 1.61 Å, 2 Rb at 3.10–3.21 Å
O ×4 at 0.4751 0.1941 0.7755; neighbours 1 U at 1.78 Å, 1 Rb at 3.11 Å
O ×4 at 0.0017 0.9138 0.8022; neighbours 1 P at 1.51 Å, 1 U at 2.30 Å, 1 Rb at 3.33 Å
O ×4 at 0.8543 0.1488 0.8591; neighbours 1 P at 1.49 Å, 1 U at 2.33 Å, 1 Rb at 2.96 Å
O ×4 at 0.7255 0.0033 0.5973; neighbours 1 U at 1.78 Å, 1 Rb at 3.04 Å
O ×4 at 0.5932 0.8910 0.7033; neighbours 1 P at 1.50 Å, 1 U at 2.27 Å
O ×4 at 0.9413 0.1358 0.7232; neighbours 1 U at 1.79 Å, 2 Rb at 2.85–3.49 Å
O ×4 at 0.8506 0.7780 0.8841; neighbours 1 U at 1.78 Å, 1 Rb at 3.38 Å
O ×4 at 0.7065 0.7826 0.6024; neighbours 1 U at 1.78 Å, 1 Rb at 3.37 Å
O ×4 at 0.6041 0.9118 0.9737; neighbours 1 P at 1.48 Å, 1 U at 2.52 Å, 1 Rb at 3.15 Å
O ×4 at 0.5698 0.1725 0.6340; neighbours 1 P at 1.48 Å, 1 U at 2.31 Å, 1 Rb at 3.27 Å
O ×4 at 0.2081 0.8020 0.7546; neighbours 1 P at 1.51 Å, 1 U at 2.25 Å
O ×4 at 0.9304 0.9909 0.9248; neighbours 1 U at 1.77 Å, 1 Rb at 2.96 Å
O ×4 at 0.5979 0.9139 0.8303; neighbours 1 P at 1.51 Å, 1 U at 2.31 Å, 1 Rb at 3.62 Å
O ×4 at 0.2129 0.7748 0.5800; neighbours 2 P at 1.58 Å
O ×4 at 0.4922 0.2668 0.5339; neighbours 2 P at 1.57 Å
O ×4 at 0.6003 0.0358 0.7514; neighbours 1 P at 1.52 Å, 1 U at 2.24 Å, 1 Rb at 3.52 Å
O ×4 at 0.2453 0.8726 0.9220; neighbours 1 P at 1.48 Å, 1 U at 2.43 Å, 1 Rb at 3.47 Å
Volume 533.6 Å³ per formula unit, formation energy -2331 kcal/mol

YbCo2
Space group Fd-3m (No. 227), 24 atoms in the conventional cell, origin choice 2
Cell: a = 7.114 Å
Yb ×8 at 0.1250 0.1250 0.6250; neighbours 12 Co at 2.95 Å, 4 Yb at 3.08 Å
Co ×16 at 0.7500 0.0000 0.7500; neighbours 6 Co at 2.52 Å, 6 Yb at 2.95 Å
Volume 45.0 Å³ per formula unit, formation energy -4 kcal/mol
Same arrangement of atoms: Be2Nb, EuIr2, PuAl2, GdMn2

Mg3Mn
Space group Pm-3m (No. 221), 4 atoms in the conventional cell
Cell: a = 4.337 Å
Mg ×3 at 0.5000 0.5000 0.0000; neighbours 8 Mg at 3.07 Å, 4 Mn at 3.07 Å
Mn ×1 at 0.0000 0.0000 0.0000; neighbours 12 Mg at 3.07 Å
Volume 81.6 Å³ per formula unit, formation energy 10 kcal/mol
Same arrangement of atoms: Hf3Pb, Sn3Bi, Ho3Pu, Ni3Bi

Y10H21
Space group P-1 (No. 2), 31 atoms in the conventional cell
Cell: a = 6.309 Å, b = 7.285 Å, c = 8.139 Å, α = 102.94 °, β = 97.38 °, γ = 106.82 °
Y ×2 at 0.7022 0.6527 0.9010; neighbours 9 H at 2.23–2.55 Å
Y ×2 at 0.5005 0.2498 0.5011; neighbours 8 H at 2.18–2.24 Å
Y ×2 at 0.2967 0.8510 0.1000; neighbours 9 H at 2.19–2.55 Å
Y ×2 at 0.1010 0.4492 0.6994; neighbours 8 H at 2.17–2.24 Å
Y ×2 at 0.9003 0.0486 0.2974; neighbours 9 H at 2.23–2.55 Å
H ×2 at 0.5502 0.9755 0.3485; neighbours 4 Y at 2.23 Å
H ×2 at 0.3505 0.5758 0.9506; neighbours 4 Y at 2.24 Å
H ×2 at 0.1494 0.1734 0.5490; neighbours 4 Y at 2.23 Å
H ×2 at 0.5483 0.4737 0.3494; neighbours 4 Y at 2.23 Å
H ×2 at 0.9478 0.7690 0.1534; neighbours 4 Y at 2.17–2.23 Å
H ×2 at 0.3603 0.0766 0.9492; neighbours 4 Y at 2.19–2.24 Å
H ×2 at 0.1501 0.6764 0.5509; neighbours 4 Y at 2.23 Å
H ×2 at 0.2486 0.6237 0.2484; neighbours 4 Y at 2.23 Å
H ×2 at 0.9484 0.2817 0.1539; neighbours 4 Y at 2.18–2.24 Å
H ×2 at 0.2566 0.1288 0.2563; neighbours 4 Y at 2.18–2.24 Å
H ×1 at 0.0000 0.0000 0.0000; neighbours 6 Y at 2.55 Å
Volume 341.4 Å³ per formula unit, formation energy -550 kcal/mol

Na2LaTiP3O12
Space group Cc (No. 9), 76 atoms in the conventional cell
Cell: a = 15.487 Å, b = 8.158 Å, c = 9.336 Å, β = 123.56 °
Na ×4 at 0.0525 0.6078 0.8767; neighbours 7 O at 2.24–3.04 Å
Na ×4 at 0.7902 0.7221 0.4740; neighbours 5 O at 2.24–2.65 Å
La ×4 at 0.5902 0.6825 0.0514; neighbours 8 O at 2.30–2.98 Å
Ti ×4 at 0.8806 0.7589 0.9432; neighbours 6 O at 1.85–2.32 Å
P ×4 at 0.6475 0.9012 0.7695; neighbours 4 O at 1.51–1.59 Å
P ×4 at 0.9760 0.9480 0.7347; neighbours 4 O at 1.51–1.56 Å
P ×4 at 0.8595 0.4309 0.7256; neighbours 4 O at 1.49–1.57 Å
O ×4 at 0.1561 0.3619 0.9346; neighbours 1 P at 1.51 Å, 1 La at 2.37 Å, 1 Na at 2.44 Å
O ×4 at 0.0908 0.9929 0.8321; neighbours 1 P at 1.53 Å, 2 La at 2.57–2.98 Å
O ×4 at 0.9614 0.3587 0.8611; neighbours 1 P at 1.49 Å, 1 La at 2.30 Å, 1 Na at 2.43 Å
O ×4 at 0.3444 0.0898 0.0464; neighbours 1 P at 1.57 Å, 1 Ti at 1.93 Å, 1 Na at 2.65 Å
O ×4 at 0.4093 0.4071 0.1168; neighbours 1 P at 1.56 Å, 1 Ti at 1.87 Å
O ×4 at 0.5510 0.1703 0.1089; neighbours 1 P at 1.53 Å, 1 Na at 2.24 Å, 1 Ti at 2.32 Å
O ×4 at 0.7688 0.6337 0.2266; neighbours 1 P at 1.50 Å, 1 Na at 2.26 Å, 1 La at 2.34 Å
O ×4 at 0.4570 0.7021 0.1269; neighbours 1 P at 1.51 Å, 2 Na at 2.24–2.49 Å, 1 La at 2.53 Å
O ×4 at 0.6518 0.9109 0.2577; neighbours 1 P at 1.54 Å, 2 Na at 2.35–2.50 Å, 1 La at 2.46 Å
O ×4 at 0.7471 0.8285 0.7835; neighbours 1 P at 1.59 Å, 1 Ti at 1.85 Å
O ×4 at 0.9479 0.9257 0.8690; neighbours 1 P at 1.55 Å, 1 Ti at 2.05 Å, 1 La at 2.83 Å, 1 Na at 3.04 Å
O ×4 at 0.8679 0.6188 0.7613; neighbours 1 P at 1.56 Å, 1 Ti at 1.96 Å, 2 Na at 2.41–2.44 Å
Volume 245.7 Å³ per formula unit, formation energy -1251 kcal/mol